Relaxed crystal structures (calculated, machine-learned potential, ±0.03 eV/atom)

### Mg3Sc2Si3O12
Space group Ia-3d (No. 230), 160 atoms in the conventional cell
Cell: a = 11.804 Å
Mg ×24 at 0.3750 0.0000 0.7500
Sc ×16 at 0.7500 0.2500 0.2500
Si ×24 at 0.7500 0.3750 0.5000
O ×96 at 0.9432 0.1610 0.4646
Volume 205.6 Å³ per formula unit, formation energy -3.343 eV/atom

### Mg4Sc3Si8O24
Space group P2 (No. 3), 39 atoms in the conventional cell
Cell: a = 5.372 Å, b = 8.916 Å, c = 9.258 Å, β = 90.91 °
Mg ×1 at 0.0000 0.2787 0.5000
Mg ×1 at 0.0000 0.7534 0.0000
Mg ×1 at 0.0000 0.3975 0.0000
Mg ×1 at 0.5000 0.2365 0.0000
Sc ×1 at 0.0000 0.8797 0.5000
Sc ×1 at 0.5000 0.0925 0.5000
Sc ×1 at 0.5000 0.5917 0.0000
Si ×2 at 0.3381 0.4090 0.2954
Si ×2 at 0.8381 0.5836 0.2913
Si ×2 at 0.3125 0.9192 0.2037
Si ×2 at 0.8181 0.0943 0.2037
O ×2 at 0.3171 0.9257 0.3777
O ×2 at 0.8305 0.0966 0.3799
O ×2 at 0.8509 0.7491 0.3540
O ×2 at 0.3183 0.2518 0.3810
O ×2 at 0.5906 0.4947 0.3460
O ×2 at 0.0743 0.4812 0.3546
O ×2 at 0.0419 0.9877 0.1471
O ×2 at 0.5410 0.0295 0.1508
O ×2 at 0.3128 0.7658 0.1171
O ×2 at 0.8159 0.2506 0.1227
O ×2 at 0.8572 0.5822 0.1170
O ×2 at 0.3271 0.3959 0.1213
Volume 443.4 Å³ per formula unit, formation energy -3.276 eV/atom

### MgSc4Si4O14
Space group R3m (No. 160), 69 atoms in the conventional cell
Cell: a = 6.333 Å, c = 20.415 Å
Mg ×3 at 0.3333 0.6667 0.5659
Sc ×3 at 0.0000 0.0000 0.5012
Sc ×9 at 0.8208 0.1792 0.6612
Si ×3 at 0.6667 0.3333 0.3492
Si ×9 at 0.5074 0.4926 0.4743
O ×9 at 0.0721 0.5360 0.6317
O ×9 at 0.4077 0.2039 0.4995
O ×9 at 0.2072 0.4144 0.4921
O ×9 at 0.5222 0.0444 0.3939
O ×3 at 0.0000 0.0000 0.3962
O ×3 at 0.0000 0.0000 0.6090
Volume 236.4 Å³ per formula unit, formation energy -3.190 eV/atom

### MgSc2Ti2O7
Space group C2 (No. 5), 24 atoms in the conventional cell
Cell: a = 6.061 Å, b = 9.374 Å, c = 5.323 Å, β = 102.24 °
Mg ×2 at 0.5000 0.7082 0.5000
Sc ×2 at 0.5000 0.1866 0.0000
Sc ×2 at 0.5000 0.8321 0.0000
Ti ×4 at 0.2771 0.9962 0.3885
O ×4 at 0.2588 0.8080 0.2297
O ×4 at 0.2167 0.1907 0.2327
O ×4 at 0.4275 0.0161 0.7514
O ×2 at 0.5000 0.5018 0.5000
Volume 147.8 Å³ per formula unit, formation energy -3.248 eV/atom